Relaxed crystal structure (calculated, from a machine-learned potential, ±3 kJ/mol per atom)

### MgSb2O4
Space group P1 (No. 1), 42 atoms in the conventional cell
Cell: a = 5.853 Å, b = 5.941 Å, c = 20.481 Å, α = 94.77 °, β = 91.15 °, γ = 109.52 °
Mg ×1; neighbours 5 O at 2.05–2.18 Å
Mg ×1; neighbours 4 O at 1.97–2.08 Å
Mg ×1; neighbours 5 O at 2.02–2.11 Å
Mg ×1; neighbours 4 O at 1.96–2.01 Å
Mg ×1; neighbours 5 O at 1.97–2.38 Å
Mg ×1; neighbours 4 O at 1.92–2.09 Å
Sb ×1; neighbours 3 O at 1.95–2.05 Å
Sb ×1; neighbours 3 O at 1.90–1.98 Å
Sb ×1; neighbours 3 O at 1.96 Å
Sb ×1; neighbours 4 O at 1.95–2.46 Å
Sb ×1; neighbours 5 O at 2.09–2.33 Å
Sb ×1; neighbours 3 O at 1.92–1.99 Å
Sb ×1; neighbours 4 O at 1.96–2.25 Å
Sb ×1; neighbours 4 O at 1.97–2.17 Å
Sb ×1; neighbours 3 O at 1.91–2.01 Å
Sb ×1; neighbours 4 O at 1.99–2.44 Å
Sb ×1; neighbours 3 O at 1.94 Å
Sb ×1; neighbours 4 O at 2.01–2.18 Å
O ×1; neighbours 2 Sb at 2.00–2.46 Å, 2 Mg at 2.18–2.38 Å
O ×1; neighbours 2 Sb at 2.03–2.05 Å, 1 Mg at 2.08 Å
O ×1; neighbours 1 Sb at 1.90 Å, 2 Mg at 2.07–2.11 Å
O ×1; neighbours 1 Sb at 1.90 Å, 2 Mg at 2.07 Å
O ×1; neighbours 2 Sb at 1.95–2.16 Å, 1 Mg at 2.03 Å
O ×1; neighbours 2 Sb at 1.96–2.11 Å
O ×1; neighbours 2 Sb at 1.95–2.09 Å, 1 Mg at 2.09 Å
O ×1; neighbours 2 Sb at 1.98–2.01 Å, 1 Mg at 2.15 Å
O ×1; neighbours 2 Sb at 1.98–2.33 Å, 1 Mg at 2.05 Å
O ×1; neighbours 2 Sb at 1.97 Å
O ×1; neighbours 1 Mg at 2.00 Å, 2 Sb at 2.03–2.12 Å
O ×1; neighbours 2 Sb at 1.99–2.19 Å, 1 Mg at 2.06 Å
O ×1; neighbours 2 Sb at 1.99 Å, 1 Mg at 2.00 Å
O ×1; neighbours 2 Sb at 1.96–2.44 Å, 2 Mg at 1.99–2.09 Å
O ×1; neighbours 1 Sb at 1.96 Å, 2 Mg at 1.96 Å
O ×1; neighbours 1 Sb at 1.92 Å, 2 Mg at 1.97 Å
O ×1; neighbours 2 Sb at 1.94–2.03 Å, 1 Mg at 2.05 Å
O ×1; neighbours 1 Mg at 1.98 Å, 2 Sb at 2.01–2.25 Å
O ×1; neighbours 1 Mg at 1.92 Å, 2 Sb at 2.00–2.17 Å
O ×1; neighbours 2 Sb at 1.95–2.24 Å, 1 Mg at 2.01 Å
O ×1; neighbours 2 Sb at 1.94–2.14 Å, 1 Mg at 2.05 Å
O ×1; neighbours 2 Sb at 1.96–2.01 Å
O ×1; neighbours 2 Sb at 1.94–2.18 Å, 1 Mg at 2.03 Å
O ×1; neighbours 1 Sb at 1.91 Å, 1 Mg at 2.02 Å
Volume 111.3 Å³ per formula unit, formation energy -1213 kJ/mol